Crystal structures (computed, ±5 kJ/mol per atom)

### FeC4N3S2O5
Space group P-1 (No. 2), 30 atoms in the conventional cell
Cell: a = 6.415 Å, b = 7.526 Å, c = 9.495 Å, α = 73.81 °, β = 79.58 °, γ = 83.67 °
Fe ×2 at 0.8349 0.6506 0.0952; neighbours 2 N at 1.67 Å, 1 C at 1.96 Å, 2 S at 2.29–2.32 Å
C ×2 at 0.5644 0.5643 0.4417; neighbours 3 C at 1.35–1.45 Å
C ×2 at 0.6475 0.7316 0.3919; neighbours 1 N at 1.32 Å, 2 C at 1.35–1.40 Å
C ×2 at 0.6883 0.6110 0.3006; neighbours 2 C at 1.40 Å, 1 Fe at 1.96 Å
C ×2 at 0.6981 0.0567 0.3912; neighbours 1 N at 1.18 Å
S ×2 at 0.9496 0.3444 0.1301; neighbours 1 S at 2.16 Å, 2 Fe at 2.29–2.32 Å
S ×2 at 0.1686 0.3199 0.2842; neighbours 3 O at 1.44 Å, 1 S at 2.16 Å
N ×2 at 0.6068 0.7201 0.0256; neighbours 1 O at 1.14 Å, 1 Fe at 1.69 Å
N ×2 at 0.9940 0.7929 0.1263; neighbours 1 O at 1.15 Å, 1 Fe at 1.67 Å
N ×2 at 0.6774 0.9007 0.3958; neighbours 2 C at 1.18–1.32 Å
O ×2 at 0.0275 0.3461 0.4145; neighbours 1 S at 1.44 Å
O ×2 at 0.2629 0.1350 0.2930; neighbours 1 S at 1.44 Å
O ×2 at 0.3131 0.4659 0.2158; neighbours 1 S at 1.45 Å
O ×2 at 0.4552 0.7897 0.9826; neighbours 1 N at 1.14 Å
O ×2 at 0.0928 0.8978 0.1478; neighbours 1 N at 1.15 Å
Volume 216.1 Å³ per formula unit, formation energy 88 kJ/mol

---

### Li9Co5Mn2O16
Space group C2/m (No. 12), 64 atoms in the conventional cell
Cell: a = 9.912 Å, b = 5.629 Å, c = 9.378 Å, β = 100.96 °
Li ×4 at 0.0000 0.7506 0.5000; neighbours 6 O at 2.03–2.09 Å
Li ×4 at 0.1185 0.5000 0.7754; neighbours 6 O at 1.93–2.30 Å
Li ×4 at 0.1232 0.0000 0.7656; neighbours 6 O at 1.91–2.22 Å
Li ×4 at 0.2500 0.2500 0.0000; neighbours 6 O at 2.10–2.13 Å
Li ×2 at 0.5000 0.0000 0.0000; neighbours 6 O at 2.01–2.03 Å
Mn ×4 at 0.2502 0.5000 0.4998; neighbours 6 O at 1.88–1.91 Å, 2 Mn at 2.81 Å
Co ×8 at 0.3748 0.2484 0.7535; neighbours 6 O at 1.87–1.99 Å
Co ×2 at 0.0000 0.0000 0.0000; neighbours 6 O at 1.91 Å
O ×8 at 0.3041 0.2490 0.3855; neighbours 2 Mn at 1.91 Å, 1 Co at 1.99 Å, 3 Li at 2.03–2.30 Å
O ×4 at 0.4238 0.0000 0.6287; neighbours 1 Mn at 1.91 Å, 2 Co at 1.94 Å, 3 Li at 2.09–2.15 Å
O ×4 at 0.4223 0.5000 0.6255; neighbours 1 Mn at 1.88 Å, 2 Co at 1.97 Å, 3 Li at 2.07–2.17 Å
O ×8 at 0.0481 0.2387 0.8731; neighbours 2 Co at 1.87–1.91 Å, 4 Li at 1.91–2.13 Å
O ×4 at 0.1752 0.0000 0.1312; neighbours 3 Co at 1.90–1.93 Å, 3 Li at 2.07–2.10 Å
O ×4 at 0.1839 0.5000 0.1396; neighbours 2 Co at 1.88 Å, 4 Li at 1.95–2.11 Å
Volume 256.8 Å³ per formula unit, formation energy -5782 kJ/mol

---

### Li2RhN2
Space group P-3m1 (No. 164), 5 atoms in the conventional cell
Cell: a = 3.161 Å, c = 5.064 Å
Li ×2 at 0.6667 0.3333 0.3576; neighbours 4 N at 1.97–2.18 Å
Rh ×1 at 0.0000 0.0000 0.0000; neighbours 6 N at 2.12 Å
N ×2 at 0.6667 0.3333 0.7885; neighbours 4 Li at 1.97–2.18 Å, 3 Rh at 2.12 Å
Volume 43.8 Å³ per formula unit, formation energy -14 kJ/mol

Crystal structures (±0.03 eV per atom)

### Mo2TeS3
Space group P3m1 (No. 156), 6 atoms in the conventional cell
Cell: a = 3.237 Å, c = 12.670 Å
Te ×1 at 0.6667 0.3333 0.1161; neighbours 3 Mo at 2.69 Å, 6 Te at 3.24 Å
Mo ×1 at 0.6667 0.3333 0.7426; neighbours 6 S at 2.42 Å
Mo ×1 at 0.0000 0.0000 0.2686; neighbours 3 S at 2.40 Å, 3 Te at 2.69 Å
S ×1 at 0.0000 0.0000 0.8637; neighbours 3 Mo at 2.42 Å
S ×1 at 0.0000 0.0000 0.6213; neighbours 3 Mo at 2.42 Å
S ×1 at 0.6667 0.3333 0.3876; neighbours 3 Mo at 2.40 Å
Volume 115.0 Å³ per formula unit, formation energy -4.49 eV per formula unit

### CsMg6CeO8
Space group P1 (No. 1), 16 atoms in the conventional cell
Cell: a = 4.026 Å, b = 4.051 Å, c = 13.540 Å, α = 93.34 °, β = 90.27 °, γ = 90.01 °
Cs ×1 at 0.5089 0.9157 0.1019; neighbours 9 O at 3.02–3.97 Å
Ce ×1 at 0.0049 0.3250 0.8804; neighbours 4 O at 2.00–3.03 Å
Mg ×1 at 0.9978 0.9465 0.5108; neighbours 6 O at 2.01–2.24 Å
Mg ×1 at 0.4978 0.4447 0.5112; neighbours 6 O at 2.01–2.25 Å
Mg ×1 at 0.9954 0.4147 0.3494; neighbours 5 O at 2.01–2.14 Å
Mg ×1 at 0.0002 0.4774 0.6558; neighbours 5 O at 2.00–2.05 Å
Mg ×1 at 0.4952 0.9145 0.3550; neighbours 5 O at 2.02 Å
Mg ×1 at 0.5011 0.9743 0.7015; neighbours 5 O at 2.04–2.09 Å
O ×1 at 0.9951 0.9137 0.3447; neighbours 5 Mg at 2.02–2.24 Å, 2 Cs at 3.82–3.89 Å
O ×1 at 0.0006 0.9805 0.6754; neighbours 5 Mg at 2.04–2.22 Å, 1 Ce at 3.03 Å
O ×1 at 0.4953 0.4127 0.3446; neighbours 5 Mg at 2.01–2.25 Å, 2 Cs at 3.75–3.97 Å
O ×1 at 0.5004 0.4734 0.6720; neighbours 5 Mg at 2.03–2.17 Å
O ×1 at 0.0076 0.4001 0.0279; neighbours 1 Ce at 2.00 Å, 4 Cs at 3.02 Å
O ×1 at 0.9978 0.4458 0.5078; neighbours 6 Mg at 2.00–2.14 Å
O ×1 at 0.5042 0.0174 0.8563; neighbours 1 Mg at 2.09 Å, 2 Ce at 2.38 Å, 1 Cs at 3.37 Å
O ×1 at 0.4977 0.9436 0.5051; neighbours 5 Mg at 2.01 Å
Volume 220.5 Å³ per formula unit, formation energy -45.72 eV per formula unit